# Crystal structures (calculated, from a machine-learned potential, ±5 kJ/mol per atom)

### CuCrTiS4
Space group P-1 (No. 2), 28 atoms in the conventional cell
Cell: a = 5.951 Å, b = 7.048 Å, c = 11.675 Å, α = 97.06 °, β = 94.77 °, γ = 90.42 °
Ti ×2; neighbours 6 S at 2.27–2.73 Å
Ti ×2; neighbours 6 S at 2.28–2.61 Å
Cr ×2; neighbours 6 S at 2.34–2.52 Å
Cr ×2; neighbours 6 S at 2.33–2.49 Å
Cu ×2; neighbours 4 S at 2.25–2.30 Å
Cu ×2; neighbours 5 S at 2.33–2.52 Å
S ×2; neighbours 2 Ti at 2.28–2.60 Å, 1 Cu at 2.33 Å, 1 Cr at 2.39 Å
S ×2; neighbours 3 Ti at 2.37–2.73 Å, 1 Cu at 2.42 Å, 1 Cr at 2.48 Å
S ×2; neighbours 2 Cu at 2.30–2.50 Å, 2 Cr at 2.33–2.34 Å
S ×2; neighbours 1 Cu at 2.25 Å, 1 Ti at 2.38 Å, 2 Cr at 2.40 Å
S ×2; neighbours 1 Cu at 2.27 Å, 1 Ti at 2.27 Å, 1 Cr at 2.34 Å
S ×2; neighbours 1 Ti at 2.27 Å, 2 Cu at 2.30–2.52 Å, 1 Cr at 2.39 Å
S ×2; neighbours 2 Cr at 2.49–2.52 Å, 3 Ti at 2.49–2.61 Å
S ×2; neighbours 1 Ti at 2.37 Å, 1 Cu at 2.38 Å, 2 Cr at 2.41 Å
Volume 121.1 Å³ per formula unit, formation energy -634 kJ/mol

---

### MgCo6O9F3
Space group Pm (No. 6), 19 atoms in the conventional cell
Cell: a = 4.819 Å, b = 8.428 Å, c = 4.838 Å, β = 101.44 °
Mg ×1; neighbours 4 O at 1.91–2.10 Å, 2 F at 1.93 Å
Co ×2; neighbours 4 O at 1.86–1.93 Å, 2 F at 1.96–2.09 Å
Co ×1; neighbours 4 O at 1.84–1.90 Å, 2 F at 1.93 Å
Co ×1; neighbours 5 O at 1.82–1.97 Å
Co ×2; neighbours 5 O at 1.81–1.99 Å
O ×2; neighbours 3 Co at 1.84–1.99 Å, 1 Mg at 2.10 Å
O ×2; neighbours 3 Co at 1.84–1.96 Å
O ×1; neighbours 3 Co at 1.89–1.94 Å, 1 Mg at 1.99 Å
O ×1; neighbours 3 Co at 1.90–1.93 Å, 1 Mg at 1.91 Å
O ×2; neighbours 3 Co at 1.81–1.97 Å
O ×1; neighbours 3 Co at 1.82–1.92 Å
F ×1; neighbours 2 Co at 1.96 Å
F ×2; neighbours 2 Co at 1.93–2.09 Å, 1 Mg at 1.93 Å
Volume 192.6 Å³ per formula unit, formation energy -2581 kJ/mol

---

### Li2FeS2
Space group P4_2/mcm (No. 132), 10 atoms in the conventional cell
Cell: a = 5.678 Å, c = 5.732 Å
Li ×4; neighbours 4 S at 2.47 Å
Fe ×2; neighbours 4 S at 2.34 Å
S ×4; neighbours 2 Fe at 2.34 Å, 4 Li at 2.47 Å
Volume 92.4 Å³ per formula unit, formation energy -516 kJ/mol

---

### Cs3Sb2N3O9F6
Space group C2/c (No. 15), 92 atoms in the conventional cell
Cell: a = 21.777 Å, b = 7.516 Å, c = 9.740 Å, β = 90.63 °
Cs ×8; neighbours 8 O at 3.01–3.87 Å, 5 F at 3.11–3.29 Å
Cs ×4; neighbours 6 F at 3.04–3.20 Å, 6 O at 3.16–3.83 Å
Sb ×8; neighbours 3 F at 1.95 Å
N ×4; neighbours 3 O at 1.24–1.28 Å
N ×8; neighbours 3 O at 1.24 Å
O ×8; neighbours 1 N at 1.24 Å, 3 Cs at 3.16–3.83 Å
O ×8; neighbours 1 N at 1.25 Å, 2 Cs at 3.01–3.13 Å
O ×8; neighbours 1 N at 1.24 Å, 3 Cs at 3.26–3.50 Å
O ×4; neighbours 1 N at 1.28 Å
O ×8; neighbours 1 N at 1.26 Å, 3 Cs at 3.12–3.87 Å
F ×8; neighbours 1 Sb at 1.95 Å, 2 Cs at 3.20 Å
F ×8; neighbours 1 Sb at 1.95 Å, 3 Cs at 3.11–3.13 Å
F ×8; neighbours 1 Sb at 1.95 Å, 3 Cs at 3.04–3.29 Å
Volume 398.5 Å³ per formula unit, formation energy -3451 kJ/mol

---

### Ba2CaBiO6
Space group Fm-3m (No. 225), 40 atoms in the conventional cell
Cell: a = 8.621 Å
Ba ×8; neighbours 12 O at 3.05 Å
Ca ×4; neighbours 6 O at 2.24 Å
Bi ×4; neighbours 6 O at 2.07 Å
O ×24; neighbours 1 Bi at 2.07 Å, 1 Ca at 2.24 Å, 4 Ba at 3.05 Å
Volume 160.2 Å³ per formula unit, formation energy -2160 kJ/mol

---

### PrNdHg2
Space group Fm-3m (No. 225), 16 atoms in the conventional cell
Cell: a = 7.538 Å
Pr ×4; neighbours 8 Hg at 3.26 Å, 6 Nd at 3.77 Å
Nd ×4; neighbours 8 Hg at 3.26 Å, 6 Pr at 3.77 Å
Hg ×8; neighbours 4 Nd at 3.26 Å, 4 Pr at 3.26 Å
Volume 107.1 Å³ per formula unit, formation energy -244 kJ/mol

# Crystal structures (±0.07 eV/atom)

TbH3C3O6
Space group R3m (No. 160), 39 atoms in the conventional cell
Cell: a = 10.367 Å, c = 3.960 Å
Tb ×3 at 0.0000 0.0000 0.9977; neighbours 9 O at 2.38–2.50 Å
H ×9 at 0.6550 0.8275 0.1910; neighbours 1 C at 1.09 Å
C ×9 at 0.6927 0.8464 0.4531; neighbours 1 H at 1.09 Å, 2 O at 1.25–1.27 Å
O ×9 at 0.9311 0.4655 0.3509; neighbours 1 C at 1.25 Å, 1 Tb at 2.38 Å
O ×9 at 0.8323 0.9161 0.5014; neighbours 1 C at 1.27 Å, 2 Tb at 2.48–2.50 Å
Volume 122.9 Å³ per formula unit, formation energy -1.606 eV/atom
Same arrangement of atoms: LaH3C3O6, YH3C3O6, SmH3C3O6, CeH3C3O6

---

Np2Si3
Space group P-6m2 (No. 187), 5 atoms in the conventional cell
Cell: a = 4.021 Å, c = 7.365 Å
Np ×2 at 0.3333 0.6667 0.2371; neighbours 9 Si at 2.91–3.02 Å, 8 Np at 3.49–4.02 Å
Si ×1 at 0.6667 0.3333 0.5000; neighbours 3 Si at 2.32 Å, 6 Np at 3.02 Å
Si ×1 at 0.0000 0.0000 0.0000; neighbours 6 Np at 2.91 Å
Si ×1 at 0.0000 0.0000 0.5000; neighbours 3 Si at 2.32 Å, 6 Np at 3.02 Å
Volume 103.1 Å³ per formula unit, formation energy -0.281 eV/atom
Same arrangement of atoms: Tb2Si3, U2Ge3, Th2Ge3